## Lowest-energy products of mixtures of solids, 0 K (calculated)

DyCl3 + Nb: no products of lower energy found
PuO2 + MoO2: no products of lower energy found
PI3 + HoI3: no products of lower energy found
BN + AcN: no products of lower energy found
SrS + Ca: no products of lower energy found
PbO2 + La2O3: no products of lower energy found
TlBr + K -> Tl + KBr   -222 ± 6 kJ/mol
MnI2 + 2 K -> Mn + 2 KI   -397 ± 10 kJ/mol
LaN + Zr3N4: no products of lower energy found
3 HgO + 2 Nd -> 3 Hg + Nd2O3   -1538 ± 15 kJ/mol

* * *

## Crystal structures (±0.03 eV per atom)

Dy2Cl2O
Space group C2/m (No. 12), 10 atoms in the conventional cell
Cell: a = 6.176 Å, b = 3.574 Å, c = 9.123 Å, β = 94.63 °
Dy ×4 at 0.6502 0.5000 0.3622; neighbours 3 O at 2.41 Å, 3 Cl at 2.71 Å
Cl ×4 at 0.7065 0.5000 0.8311; neighbours 3 Dy at 2.71 Å
O ×2 at 0.0000 0.5000 0.5000; neighbours 6 Dy at 2.41 Å
Volume 100.4 Å³ per formula unit, formation energy -12.89 eV per formula unit

---

Dy3Si2Cl5O6
Space group C2/m (No. 12), 64 atoms in the conventional cell
Cell: a = 10.521 Å, b = 10.321 Å, c = 11.606 Å, β = 103.22 °
Dy ×8 at 0.8334 0.7517 0.8318; neighbours 2 O at 2.22 Å, 5 Cl at 2.64–2.84 Å
Dy ×4 at 0.7500 0.7500 0.5000; neighbours 6 O at 2.33–2.86 Å, 2 Cl at 2.67 Å
Si ×8 at 0.9636 0.8545 0.3556; neighbours 4 O at 1.61–1.63 Å
Cl ×4 at 0.8159 0.5000 0.5032; neighbours 2 Dy at 2.67 Å
Cl ×4 at 0.2719 0.5000 0.8335; neighbours 2 Dy at 2.64 Å
Cl ×4 at 0.1191 0.5000 0.1404; neighbours 2 Dy at 2.65 Å
Cl ×8 at 0.1058 0.7840 0.9209; neighbours 3 Dy at 2.81–2.84 Å
O ×8 at 0.0876 0.2196 0.3279; neighbours 1 Si at 1.61 Å, 2 Dy at 2.22–2.33 Å
O ×8 at 0.1750 0.2184 0.6720; neighbours 1 Si at 1.61 Å, 2 Dy at 2.22–2.33 Å
O ×4 at 0.5483 0.5000 0.6957; neighbours 2 Si at 1.61 Å
O ×4 at 0.0000 0.8592 0.5000; neighbours 2 Si at 1.63 Å, 2 Dy at 2.86 Å
Volume 306.7 Å³ per formula unit, formation energy -50.41 eV per formula unit

---

DyWClO4
Space group C2/m (No. 12), 28 atoms in the conventional cell
Cell: a = 10.212 Å, b = 7.261 Å, c = 6.844 Å, β = 107.27 °
Dy ×4 at 0.7789 0.0000 0.3863; neighbours 6 O at 2.28–2.61 Å, 2 Cl at 2.70–2.73 Å
W ×4 at 0.6368 0.0000 0.7671; neighbours 4 O at 1.75–1.79 Å
Cl ×4 at 0.9895 0.0000 0.7361; neighbours 2 Dy at 2.70–2.73 Å
O ×4 at 0.5440 0.0000 0.3032; neighbours 1 W at 1.76 Å, 1 Dy at 2.30 Å
O ×4 at 0.7040 0.0000 0.0345; neighbours 1 W at 1.75 Å, 1 Dy at 2.30 Å
O ×8 at 0.3001 0.8099 0.3459; neighbours 1 W at 1.79 Å, 2 Dy at 2.28–2.61 Å
Volume 121.1 Å³ per formula unit, formation energy -19.45 eV per formula unit

* * *

## Lowest-energy products of mixtures of solids, 0 K

DyCl3 + Mn: no products of lower energy found

3 NiBr2 + 2 In = 3 Ni + 2 InBr3
Formation energies (kJ/mol): NiBr2 -205.7; In 0.0; Ni 0.0; InBr3 -380.9.
ΔE = 3×(0.0) + 2×(-380.9) − 3×(-205.7) − 2×(0.0) ≈ -145 ± 20 kJ/mol

ZrI4 + BI3: no products of lower energy found

3 P2Se5 + BaSe = 8 Se + 5 PSe + BaPSe3
Formation energies (kJ/mol): P2Se5 -25.8; BaSe -462.1; Se 0.0; PSe -17.2; BaPSe3 -585.5.
ΔE = 8×(0.0) + 5×(-17.2) + 1×(-585.5) − 3×(-25.8) − 1×(-462.1) ≈ -132 ± 90 kJ/mol

* * *

DyCl3 + AlCl3: no products of lower energy found
AlBr3 + TbBr3: no products of lower energy found
BaCl2 + CeCl3: no products of lower energy found
P3N5 + GdN: no products of lower energy found
HfO2 + Rh: no products of lower energy found
MnF2 + CaF2: no products of lower energy found
NaCl + ThCl4: no products of lower energy found
Li3N + ScN = Li3ScN2   -11 ± 20 kJ/mol
PmN + Mg: no products of lower energy found
SbBr3 + NiBr2: no products of lower energy found